Relaxed crystal structures (computed, ±0.05 eV/atom)

Ta5B2Ge
Space group I4/mcm (No. 140), 32 atoms in the conventional cell
Cell: a = 6.236 Å, c = 11.571 Å
Ta ×16 at 0.3344 0.1656 0.3622; neighbours 3 B at 2.41–2.47 Å, 2 Ge at 2.66 Å, 11 Ta at 2.82–3.32 Å
Ta ×4 at 0.5000 0.5000 0.0000; neighbours 4 B at 2.48 Å, 8 Ta at 2.82 Å, 2 Ge at 2.89 Å
Ge ×4 at 0.0000 0.0000 0.2500; neighbours 10 Ta at 2.66–2.89 Å
B ×8 at 0.6212 0.8788 0.0000; neighbours 8 Ta at 2.41–2.48 Å
Volume 112.5 Å³ per formula unit, formation energy -0.683 eV/atom

---

BaCoF4
Space group Cmc2_1 (No. 36), 24 atoms in the conventional cell
Cell: a = 4.177 Å, b = 14.542 Å, c = 5.829 Å
Ba ×4 at 0.5000 0.8519 0.0418; neighbours 11 F at 2.62–3.38 Å
Co ×4 at 0.0000 0.9128 0.4989; neighbours 6 F at 1.98–2.09 Å
F ×4 at 0.5000 0.9213 0.4893; neighbours 2 Co at 2.09 Å, 3 Ba at 2.80–3.38 Å
F ×4 at 0.0000 0.9701 0.1762; neighbours 2 Co at 1.99–2.06 Å, 2 Ba at 2.82 Å
F ×4 at 0.5000 0.6999 0.8013; neighbours 1 Co at 2.00 Å, 3 Ba at 2.62–2.69 Å
F ×4 at 0.5000 0.6664 0.2749; neighbours 1 Co at 1.98 Å, 3 Ba at 2.62–3.02 Å
Volume 88.5 Å³ per formula unit, formation energy -3.269 eV/atom

---

Li6FeO5F
Space group P1 (No. 1), 26 atoms in the conventional cell
Cell: a = 5.387 Å, b = 5.493 Å, c = 10.139 Å, α = 87.17 °, β = 87.38 °, γ = 61.13 °
Li ×1 at 0.0000 0.3580 0.7566; neighbours 3 O at 1.82–2.12 Å, 1 F at 1.88 Å
Li ×1 at 0.3484 0.3333 0.9055; neighbours 4 O at 1.93–2.06 Å
Li ×1 at 0.3019 0.3154 0.5261; neighbours 4 O at 1.95–2.17 Å
Li ×1 at 0.2737 0.7110 0.7506; neighbours 3 O at 1.92–1.95 Å, 1 F at 1.93 Å
Li ×1 at 0.6385 0.9774 0.7461; neighbours 1 F at 1.81 Å, 3 O at 1.91–2.07 Å
Li ×1 at 0.6288 0.3774 0.6367; neighbours 1 F at 1.76 Å, 3 O at 1.81–1.91 Å
Li ×1 at 0.3826 0.9746 0.2462; neighbours 3 O at 1.84–2.06 Å, 1 F at 1.89 Å
Li ×1 at 0.6462 0.3381 0.2548; neighbours 1 F at 1.81 Å, 3 O at 1.90–2.08 Å
Li ×1 at 0.6142 0.6995 0.0275; neighbours 4 O at 1.95–2.24 Å
Li ×1 at 0.6936 0.6471 0.4055; neighbours 4 O at 1.94–2.03 Å
Li ×1 at 0.0192 0.3674 0.1353; neighbours 1 F at 1.77 Å, 3 O at 1.82–1.91 Å
Li ×1 at 0.0288 0.6929 0.2510; neighbours 3 O at 1.93–1.94 Å, 1 F at 1.94 Å
Fe ×1 at 0.9783 0.0056 0.0005; neighbours 4 O at 1.70–1.74 Å
Fe ×1 at 0.0073 0.9850 0.4981; neighbours 4 O at 1.70–1.73 Å
O ×1 at 0.0131 0.0268 0.1685; neighbours 1 Fe at 1.74 Å, 4 Li at 1.90–2.08 Å
O ×1 at 0.9663 0.0359 0.6662; neighbours 1 Fe at 1.73 Å, 4 Li at 1.90–2.12 Å
O ×1 at 0.3120 0.9793 0.4406; neighbours 1 Fe at 1.70 Å, 3 Li at 1.99–2.05 Å
O ×1 at 0.0433 0.6808 0.4412; neighbours 1 Fe at 1.71 Å, 3 Li at 1.93–2.03 Å
O ×1 at 0.3375 0.3452 0.7147; neighbours 6 Li at 1.81–1.95 Å
O ×1 at 0.2699 0.7201 0.9424; neighbours 1 Fe at 1.70 Å, 3 Li at 1.95–2.03 Å
O ×1 at 0.7009 0.2863 0.4550; neighbours 1 Fe at 1.73 Å, 4 Li at 1.91–2.17 Å
O ×1 at 0.7068 0.6461 0.2138; neighbours 6 Li at 1.82–1.95 Å
O ×1 at 0.9859 0.3087 0.9545; neighbours 1 Fe at 1.73 Å, 4 Li at 1.91–2.24 Å
O ×1 at 0.7055 0.9739 0.9378; neighbours 1 Fe at 1.71 Å, 3 Li at 1.97–2.01 Å
F ×1 at 0.3334 0.3324 0.2016; neighbours 4 Li at 1.77–1.94 Å
F ×1 at 0.6500 0.6551 0.7056; neighbours 4 Li at 1.76–1.93 Å
Volume 131.2 Å³ per formula unit, formation energy -1.985 eV/atom

---

Be5Sc
Space group P6/mmm (No. 191), 6 atoms in the conventional cell
Cell: a = 4.517 Å, c = 3.512 Å
Sc ×1 at 0.0000 0.0000 0.0000; neighbours 18 Be at 2.61–2.86 Å, 2 Sc at 3.51 Å
Be ×2 at 0.3333 0.6667 0.0000; neighbours 6 Be at 2.19 Å, 3 Sc at 2.61 Å
Be ×3 at 0.5000 0.0000 0.5000; neighbours 8 Be at 2.19–2.26 Å, 4 Sc at 2.86 Å
Volume 62.1 Å³ per formula unit, formation energy -0.208 eV/atom

---

MgLa2FeO6
Space group P-1 (No. 2), 10 atoms in the conventional cell
Cell: a = 5.388 Å, b = 5.395 Å, c = 5.426 Å, α = 60.85 °, β = 60.78 °, γ = 61.32 °
La ×2 at 0.2487 0.2500 0.2492; neighbours 12 O at 2.44–3.05 Å
Mg ×1 at 0.5000 0.5000 0.5000; neighbours 6 O at 2.02 Å
Fe ×1 at 0.0000 0.0000 0.0000; neighbours 6 O at 1.85–1.89 Å
O ×2 at 0.2393 0.7031 0.8133; neighbours 1 Fe at 1.89 Å, 1 Mg at 2.02 Å, 4 La at 2.44–3.04 Å
O ×2 at 0.8128 0.2395 0.7039; neighbours 1 Fe at 1.89 Å, 1 Mg at 2.02 Å, 4 La at 2.44–3.04 Å
O ×2 at 0.7063 0.8152 0.2372; neighbours 1 Fe at 1.85 Å, 1 Mg at 2.02 Å, 4 La at 2.46–3.05 Å
Volume 114.0 Å³ per formula unit, formation energy -2.986 eV/atom

---

LiAlPO4F
Space group P-1 (No. 2), 16 atoms in the conventional cell
Cell: a = 5.044 Å, b = 5.117 Å, c = 6.879 Å, α = 107.60 °, β = 107.44 °, γ = 98.51 °
Li ×2 at 0.2735 0.6256 0.2585; neighbours 1 F at 1.91 Å, 4 O at 2.01–2.16 Å
Al ×1 at 0.0000 0.0000 0.5000; neighbours 2 F at 1.84 Å, 4 O at 1.86 Å
Al ×1 at 0.0000 0.0000 0.0000; neighbours 2 F at 1.83 Å, 4 O at 1.84–1.88 Å
P ×2 at 0.3248 0.6464 0.7497; neighbours 4 O at 1.52–1.54 Å
O ×2 at 0.1171 0.6792 0.8743; neighbours 1 P at 1.54 Å, 1 Al at 1.88 Å, 1 Li at 2.07 Å
O ×2 at 0.2552 0.7886 0.5809; neighbours 1 P at 1.53 Å, 1 Al at 1.87 Å, 1 Li at 2.16 Å
O ×2 at 0.3001 0.3306 0.6373; neighbours 1 P at 1.53 Å, 1 Al at 1.86 Å, 1 Li at 2.01 Å
O ×2 at 0.6377 0.7646 0.9043; neighbours 1 P at 1.52 Å, 1 Al at 1.84 Å, 1 Li at 2.16 Å
F ×2 at 0.0913 0.9273 0.2533; neighbours 2 Al at 1.83 Å, 1 Li at 1.91 Å
Volume 77.9 Å³ per formula unit, formation energy -3.097 eV/atom